Crystal structure (calculated, ±0.05 eV/atom)

V3Pd
Space group Pm-3n (No. 223), 8 atoms in the conventional cell
Cell: a = 4.802 Å
V ×6 at 0.0000 0.7500 0.5000; neighbours 10 V at 2.40–2.94 Å, 4 Pd at 2.68 Å
Pd ×2 at 0.0000 0.0000 0.0000; neighbours 12 V at 2.68 Å
Volume 55.4 Å³ per formula unit, formation energy -0.185 eV/atom
Same arrangement of atoms: Cr3Rh, V3Fe, V3Sn, V3Si